## Crystal structures (calculated, ±0.03 eV/atom)

### SrCa2I6
Space group P-31m (No. 162), 9 atoms in the conventional cell
Cell: a = 7.842 Å, c = 7.090 Å
Sr ×1; neighbours 6 I at 3.26 Å
Ca ×2; neighbours 6 I at 3.11 Å
I ×6; neighbours 2 Ca at 3.11 Å, 1 Sr at 3.26 Å
Volume 377.6 Å³ per formula unit, formation energy -1.862 eV/atom

### Na2Ca5Sn3S12O48
Space group P1 (No. 1), 210 atoms in the conventional cell
Cell: a = 8.642 Å, b = 14.565 Å, c = 23.417 Å, α = 89.89 °, β = 89.85 °, γ = 89.19 °
Na: neighbours 5 to 7 O at 2.18–2.97 Å
Ca: neighbours 6 to 7 O at 2.24–2.76 Å
Sn: neighbours 6 O at 1.99–2.09 Å
S: neighbours 4 O at 1.43–1.54 Å
O: neighbours 1 S at 1.43–1.54 Å, 0 to 2 Ca at 2.24–2.76 Å, 0 to 1 Sn at 1.99–2.09 Å, 0 to 1 Na at 2.18–2.97 Å
Volume 982.5 Å³ per formula unit, formation energy -2.015 eV/atom

### CsRb2VF6
Space group Fm-3m (No. 225), 40 atoms in the conventional cell
Cell: a = 9.309 Å
Cs ×4; neighbours 6 F at 2.73 Å
Rb ×8; neighbours 12 F at 3.32 Å
V ×4; neighbours 6 F at 1.93 Å
F ×24; neighbours 1 V at 1.93 Å, 1 Cs at 2.73 Å, 4 Rb at 3.32 Å
Volume 201.7 Å³ per formula unit, formation energy -3.074 eV/atom

### Li2CoCrP2O8
Space group P2_1/m (No. 11), 28 atoms in the conventional cell
Cell: a = 4.681 Å, b = 6.056 Å, c = 10.083 Å, β = 91.27 °
Li ×2; neighbours 6 O at 2.13–2.17 Å
Li ×2; neighbours 6 O at 2.10–2.20 Å
Cr ×2; neighbours 6 O at 2.03–2.33 Å
Co ×2; neighbours 6 O at 2.06–2.18 Å
P ×2; neighbours 4 O at 1.52–1.55 Å
P ×2; neighbours 4 O at 1.53–1.55 Å
O ×2; neighbours 1 P at 1.54 Å, 1 Cr at 2.03 Å, 2 Li at 2.13 Å
O ×2; neighbours 1 P at 1.52 Å, 2 Li at 2.17 Å, 1 Co at 2.17 Å
O ×2; neighbours 1 P at 1.53 Å, 1 Cr at 2.07 Å, 2 Li at 2.20 Å
O ×2; neighbours 1 P at 1.54 Å, 1 Co at 2.06 Å, 2 Li at 2.10 Å
O ×4; neighbours 1 P at 1.55 Å, 1 Cr at 2.09 Å, 1 Li at 2.13 Å, 1 Co at 2.18 Å
O ×4; neighbours 1 P at 1.55 Å, 1 Co at 2.07 Å, 1 Li at 2.10 Å, 1 Cr at 2.33 Å
Volume 142.9 Å³ per formula unit, formation energy -2.387 eV/atom